Crystal structure (computed, ±0.05 eV per atom)

### TiAs
Space group P6_3/mmc (No. 194), 8 atoms in the conventional cell
Cell: a = 3.633 Å, c = 12.008 Å
Ti ×4 at 0.3333 0.6667 0.1178; neighbours 6 As at 2.53–2.63 Å, 10 Ti at 3.18–3.63 Å
As ×2 at 0.0000 0.0000 0.0000; neighbours 6 Ti at 2.53 Å
As ×2 at 0.3333 0.6667 0.7500; neighbours 6 Ti at 2.63 Å
Volume 34.3 Å³ per formula unit, formation energy -2.06 eV per formula unit